## Crystal structures (computed, ±1.2 kcal/mol per atom)

### Na5CaZr3SiP5O24
Space group P1 (No. 1), 117 atoms in the conventional cell
Cell: a = 8.988 Å, b = 9.010 Å, c = 22.321 Å, α = 89.51 °, β = 89.94 °, γ = 60.10 °
Na: neighbours 6 to 8 O at 2.21–3.04 Å
Ca: neighbours 6 to 7 O at 2.19–2.89 Å
Zr: neighbours 6 O at 1.95–2.22 Å
Si: neighbours 4 O at 1.60–1.66 Å
P: neighbours 4 O at 1.49–1.58 Å
O: neighbours 0 to 1 P at 1.49–1.58 Å, 0 to 1 Ca at 2.19–2.89 Å, 0 to 3 Na at 2.21–3.04 Å, 0 to 1 Zr at 1.95–2.22 Å, 0 to 1 Si at 1.60–1.66 Å
Volume 522.3 Å³ per formula unit, formation energy -2674 kcal/mol

### MgNi8Ti8O24
Space group P1 (No. 1), 41 atoms in the conventional cell
Cell: a = 5.522 Å, b = 8.942 Å, c = 8.984 Å, α = 67.97 °, β = 83.80 °, γ = 83.76 °
Mg ×1; neighbours 6 O at 1.97–2.26 Å
Ti ×1; neighbours 6 O at 1.87–2.14 Å, 1 Ni at 2.65 Å
Ti ×1; neighbours 6 O at 1.90–2.15 Å, 1 Ti at 2.71 Å
Ti ×1; neighbours 6 O at 1.85–2.13 Å
Ti ×1; neighbours 6 O at 1.86–2.13 Å
Ti ×1; neighbours 6 O at 1.84–2.15 Å
Ti ×1; neighbours 6 O at 1.86–2.15 Å
Ti ×1; neighbours 6 O at 1.85–2.14 Å
Ti ×1; neighbours 6 O at 1.89–2.15 Å, 1 Ni at 2.47 Å, 1 Ti at 2.71 Å
Ni ×1; neighbours 6 O at 1.98–2.12 Å, 1 Ti at 2.65 Å
Ni ×1; neighbours 6 O at 2.02–2.22 Å
Ni ×1; neighbours 6 O at 2.02–2.16 Å
Ni ×1; neighbours 6 O at 2.03–2.16 Å
Ni ×1; neighbours 6 O at 1.98–2.14 Å
Ni ×1; neighbours 6 O at 2.02–2.15 Å
Ni ×1; neighbours 6 O at 2.03–2.18 Å
Ni ×1; neighbours 6 O at 1.98–2.09 Å, 1 Ti at 2.47 Å
O ×1; neighbours 3 Ti at 1.92–2.15 Å, 1 Ni at 2.16 Å
O ×1; neighbours 3 Ti at 1.87–2.14 Å, 1 Ni at 2.18 Å
O ×1; neighbours 2 Ti at 1.93–2.15 Å, 3 Ni at 2.09–2.15 Å
O ×1; neighbours 2 Ti at 1.85–2.15 Å, 2 Ni at 2.03–2.06 Å
O ×1; neighbours 2 Ti at 1.86–2.13 Å, 2 Ni at 2.06–2.11 Å
O ×1; neighbours 2 Ti at 1.88–2.08 Å, 2 Ni at 2.04–2.08 Å
O ×1; neighbours 1 Ti at 2.03 Å, 4 Ni at 2.03–2.12 Å
O ×1; neighbours 2 Ti at 1.90–2.07 Å, 2 Ni at 2.00–2.03 Å
O ×1; neighbours 1 Ti at 1.89 Å, 3 Ni at 1.99–2.10 Å, 1 Mg at 2.26 Å
O ×1; neighbours 2 Ti at 1.87–2.11 Å, 2 Ni at 2.02–2.07 Å
O ×1; neighbours 2 Ti at 1.90–2.06 Å, 2 Ni at 2.03–2.11 Å
O ×1; neighbours 2 Ti at 1.85–2.04 Å, 1 Ni at 2.02 Å, 1 Mg at 2.26 Å
O ×1; neighbours 2 Ti at 1.87–2.14 Å, 2 Ni at 2.00–2.02 Å
O ×1; neighbours 2 Ti at 1.85–2.11 Å, 2 Ni at 2.05–2.14 Å
O ×1; neighbours 2 Ti at 1.84–2.13 Å, 2 Ni at 2.03–2.07 Å
O ×1; neighbours 3 Ni at 1.98–2.03 Å, 2 Ti at 2.11–2.15 Å
O ×1; neighbours 2 Ti at 1.93–1.94 Å, 1 Ni at 1.98 Å, 1 Mg at 2.18 Å
O ×1; neighbours 2 Ti at 2.00–2.03 Å, 3 Ni at 2.05–2.16 Å
O ×1; neighbours 2 Ti at 1.88–2.06 Å, 2 Ni at 2.04–2.10 Å
O ×1; neighbours 2 Ti at 1.86–2.12 Å, 2 Ni at 2.06–2.09 Å
O ×1; neighbours 2 Ti at 1.86–2.12 Å, 2 Ni at 2.06–2.08 Å
O ×1; neighbours 2 Ti at 2.02–2.08 Å, 1 Mg at 2.03 Å, 2 Ni at 2.05–2.22 Å
O ×1; neighbours 2 Ti at 1.90–2.02 Å, 1 Mg at 2.00 Å, 1 Ni at 2.16 Å
O ×1; neighbours 2 Ti at 1.86–2.06 Å, 1 Mg at 1.97 Å, 1 Ni at 2.12 Å
Volume 407.7 Å³ per formula unit, formation energy -2316 kcal/mol

### H2BN3S3F4
Space group P1 (No. 1), 13 atoms in the conventional cell
Cell: a = 5.491 Å, b = 5.677 Å, c = 6.211 Å, α = 108.46 °, β = 92.34 °, γ = 99.24 °
B ×1; neighbours 4 F at 1.39–1.41 Å
H ×1; neighbours 1 N at 1.02 Å
H ×1; neighbours 1 N at 1.02 Å
S ×1; neighbours 1 N at 1.63 Å, 1 S at 2.17 Å
S ×1; neighbours 2 N at 1.60–1.63 Å, 1 S at 2.17 Å
S ×1; neighbours 2 N at 1.55–1.58 Å
N ×1; neighbours 2 S at 1.58–1.63 Å
N ×1; neighbours 2 S at 1.55–1.63 Å
N ×1; neighbours 2 H at 1.02 Å, 1 S at 1.60 Å
F ×1; neighbours 1 B at 1.39 Å
F ×1; neighbours 1 B at 1.41 Å
F ×1; neighbours 1 B at 1.40 Å
F ×1; neighbours 1 B at 1.40 Å
Volume 180.4 Å³ per formula unit, formation energy -303 kcal/mol

### Pb4SiCl4O4
Space group P2_1/c (No. 14), 52 atoms in the conventional cell
Cell: a = 8.677 Å, b = 15.545 Å, c = 8.192 Å, β = 92.16 °
Si ×4; neighbours 4 O at 1.62–1.64 Å
Pb ×4; neighbours 3 O at 2.28–2.77 Å, 4 Cl at 2.80–3.53 Å
Pb ×4; neighbours 2 O at 2.37–2.49 Å, 7 Cl at 2.85–3.50 Å
Pb ×4; neighbours 2 O at 2.26–2.29 Å, 3 Cl at 2.89–3.09 Å
Pb ×4; neighbours 3 O at 2.47–2.56 Å, 5 Cl at 2.98–3.23 Å
Cl ×4; neighbours 5 Pb at 2.89–3.50 Å
Cl ×4; neighbours 5 Pb at 2.98–3.19 Å
Cl ×4; neighbours 4 Pb at 2.80–3.53 Å
Cl ×2; neighbours 4 Pb at 2.85–3.23 Å
Cl ×2; neighbours 6 Pb at 3.12–3.46 Å
O ×4; neighbours 1 Si at 1.62 Å, 3 Pb at 2.28–2.77 Å
O ×4; neighbours 1 Si at 1.64 Å, 3 Pb at 2.47–2.50 Å
O ×4; neighbours 1 Si at 1.63 Å, 2 Pb at 2.29–2.33 Å
O ×4; neighbours 1 Si at 1.63 Å, 2 Pb at 2.26–2.37 Å
Volume 276.0 Å³ per formula unit, formation energy -507 kcal/mol


## Crystal structures (±0.05 eV per atom)

Ba3ZnLaWReO12
Space group R3 (No. 146), 57 atoms in the conventional cell
Cell: a = 5.654 Å, c = 27.289 Å
Ba ×3; neighbours 12 O at 2.77–2.90 Å
Ba ×3; neighbours 12 O at 2.68–2.98 Å
Ba ×3; neighbours 12 O at 2.75–2.91 Å
La ×3; neighbours 12 O at 2.47–3.18 Å
Zn ×3; neighbours 6 O at 2.10–2.13 Å
Re ×3; neighbours 6 O at 1.82–1.94 Å
W ×3; neighbours 6 O at 1.87–1.98 Å
O ×9; neighbours 1 W at 1.98 Å, 1 Zn at 2.13 Å, 1 La at 2.66 Å, 3 Ba at 2.68–2.98 Å
O ×9; neighbours 1 W at 1.87 Å, 2 La at 2.47–3.18 Å, 2 Ba at 2.75–2.87 Å
O ×9; neighbours 1 Re at 1.82 Å, 3 Ba at 2.76–2.91 Å, 1 La at 2.93 Å
O ×9; neighbours 1 Re at 1.94 Å, 1 Zn at 2.10 Å, 4 Ba at 2.77–2.91 Å
Volume 251.9 Å³ per formula unit, formation energy -51.36 eV per formula unit

---

YWClO4
Space group C2/m (No. 12), 28 atoms in the conventional cell
Cell: a = 10.208 Å, b = 7.217 Å, c = 6.820 Å, β = 107.33 °
Y ×4; neighbours 6 O at 2.27–2.58 Å, 2 Cl at 2.69–2.74 Å
W ×4; neighbours 4 O at 1.75–1.79 Å
Cl ×4; neighbours 2 Y at 2.69–2.74 Å
O ×4; neighbours 1 W at 1.76 Å, 1 Y at 2.29 Å
O ×8; neighbours 1 W at 1.79 Å, 2 Y at 2.27–2.58 Å
O ×4; neighbours 1 W at 1.75 Å, 1 Y at 2.30 Å
Volume 119.9 Å³ per formula unit, formation energy -19.61 eV per formula unit

---

LiAl
Space group Fd-3m (No. 227), 16 atoms in the conventional cell
Cell: a = 6.329 Å
Li ×8; neighbours 4 Al at 2.74 Å, 4 Li at 2.74 Å
Al ×8; neighbours 4 Al at 2.74 Å, 4 Li at 2.74 Å
Volume 31.7 Å³ per formula unit, formation energy -0.39 eV per formula unit